# Lowest-energy products of mixtures of solids, 0 K (calculated, from a machine-learned potential)

LaCl3 + CaCl2: no products of lower energy found
InBr3 + AgBr: no products of lower energy found
PaBr5 + Au: no products of lower energy found
BeO + Yb2O3: no products of lower energy found
LuBr3 + Ir: no products of lower energy found
ZrTe2 + PdTe2: no products of lower energy found
UCl6 + 2 Ag → 2 AgCl + UCl4   -47 ± 4 kcal/mol
3 P2Se5 + 10 Nd → 6 P + 5 Nd2Se3   -1253 ± 30 kcal/mol
ZnSe + In2Se3 → ZnIn2Se4   -4 ± 5 kcal/mol
BiF3 + ErF3: no products of lower energy found